## Polymorphs of V5Si3 (calculated, ±1.2 kcal/mol)

A) P6_3/mcm, 105.5 Å³ per formula unit, relative energy 8.2 kcal/mol; a = 7.103 Å, c = 4.831 Å
   V (0.756, 0.000, 0.750): 5 Si at 2.46–2.65 Å, 10 V at 2.97–3.00 Å
   V (0.667, 0.333, 0.000): 8 V at 2.42–3.00 Å, 6 Si at 2.49 Å
   Si (0.604, 0.000, 0.250): 9 V at 2.46–2.65 Å

B) I4/mcm, 103.9 Å³ per formula unit, relative energy 0.0 kcal/mol; a = 9.379 Å, c = 4.726 Å
   V (0.276, 0.425, 0.000): 6 Si at 2.48–2.72 Å, 9 V at 2.67–3.13 Å
   V (0.000, 0.500, 0.750): 10 V at 2.36–2.93 Å, 4 Si at 2.49 Å
   Si (0.165, 0.335, 0.500): 10 V at 2.48–2.72 Å
   Si (0.500, 0.500, 0.750): 2 Si at 2.36 Å, 8 V at 2.51 Å

C) I4/mcm, 105.3 Å³ per formula unit, relative energy 6.3 kcal/mol; a = 6.177 Å, c = 11.042 Å
   V (0.000, 0.000, 0.000): 6 Si at 2.41–2.76 Å, 8 V at 2.85 Å
   V (0.165, 0.665, 0.349): 5 Si at 2.43–2.55 Å, 11 V at 2.64–3.34 Å
   Si (0.500, 0.500, 0.250): 10 V at 2.55–2.76 Å
   Si (0.633, 0.133, 0.500): 1 Si at 2.32 Å, 8 V at 2.41–2.49 Å

## Polymorphs of Li2VSiO5 (±7 meV/atom)

a) P4/nmm, 88.7 Å³ per formula unit, energy above the lowest 0 meV/atom; a = 6.335 Å, c = 4.418 Å
   Li: 6 O at 2.03–2.44 Å
   V: 5 O at 1.63–1.95 Å
   Si: 4 O at 1.63 Å
   O: 1 V at 1.63–1.95 Å, 2 to 4 Li at 2.03–2.44 Å, 0 to 1 Si at 1.63 Å

b) Pmc2_1, 89.9 Å³ per formula unit, energy above the lowest 35 meV/atom; a = 8.986 Å, b = 4.404 Å, c = 9.081 Å
   Li: 5 to 6 O at 1.92–2.47 Å
   V: 5 O at 1.63–1.99 Å
   Si: 4 O at 1.62 Å
   O: 1 V at 1.63–1.99 Å, 2 to 4 Li at 1.92–2.47 Å, 0 to 1 Si at 1.62 Å

c) P2_1/c, 87.8 Å³ per formula unit, energy above the lowest 74 meV/atom; a = 12.837 Å, b = 4.978 Å, c = 12.462 Å, β = 118.1 °
   Li: 4 to 6 O at 1.93–2.48 Å
   V: 6 O at 1.67–2.07 Å
   Si: 4 O at 1.61–1.65 Å
   O: 0 to 1 Si at 1.61–1.65 Å, 1 to 2 V at 1.67–2.07 Å, 1 to 4 Li at 1.93–2.48 Å

## Crystal structures (±3 kJ/mol per atom)

### Li4V2Si4O13
Space group Pna2_1 (No. 33), 92 atoms in the conventional cell
Cell: a = 13.766 Å, b = 4.905 Å, c = 13.906 Å
Li ×4 at 0.5317 0.1754 0.7781; neighbours 3 O at 1.92–1.99 Å
Li ×4 at 0.6176 0.6690 0.0767; neighbours 3 O at 1.95–2.09 Å
Li ×4 at 0.6305 0.6427 0.8845; neighbours 5 O at 1.95–2.46 Å
Li ×4 at 0.7154 0.2549 0.1620; neighbours 4 O at 1.87–2.16 Å
V ×4 at 0.5815 0.3565 0.3745; neighbours 6 O at 1.94–2.08 Å
V ×4 at 0.6694 0.1788 0.5802; neighbours 6 O at 1.90–2.12 Å
Si ×4 at 0.5221 0.1474 0.9977; neighbours 4 O at 1.59–1.67 Å
Si ×4 at 0.5578 0.6849 0.6824; neighbours 4 O at 1.61–1.66 Å
Si ×4 at 0.6923 0.8524 0.2725; neighbours 4 O at 1.60–1.66 Å
Si ×4 at 0.7247 0.1660 0.9560; neighbours 4 O at 1.61–1.67 Å
O ×4 at 0.5251 0.4243 0.9378; neighbours 1 Si at 1.59 Å, 1 Li at 1.95 Å, 1 V at 2.02 Å
O ×4 at 0.5322 0.7723 0.7915; neighbours 1 Si at 1.62 Å, 2 Li at 1.98 Å, 1 V at 2.04 Å
O ×4 at 0.5333 0.2143 0.1125; neighbours 2 Si at 1.64–1.66 Å
O ×4 at 0.5656 0.0612 0.4773; neighbours 1 Si at 1.61 Å, 2 V at 2.05–2.10 Å
O ×4 at 0.5711 0.3633 0.6632; neighbours 1 Si at 1.61 Å, 1 Li at 1.92 Å, 1 V at 1.99 Å
O ×4 at 0.5965 0.6782 0.2944; neighbours 1 Si at 1.60 Å, 1 Li at 1.92 Å, 1 V at 1.94 Å
O ×4 at 0.6248 0.9793 0.9742; neighbours 2 Si at 1.67 Å, 2 Li at 2.07–2.09 Å
O ×4 at 0.6534 0.8529 0.6528; neighbours 1 Si at 1.61 Å, 1 Li at 1.87 Å, 1 V at 1.90 Å
O ×4 at 0.6795 0.1724 0.2959; neighbours 1 Si at 1.61 Å, 1 V at 1.96 Å, 1 Li at 1.97 Å
O ×4 at 0.6851 0.4663 0.4765; neighbours 1 Si at 1.61 Å, 2 V at 2.03–2.08 Å
O ×4 at 0.7168 0.2502 0.8424; neighbours 2 Si at 1.64–1.66 Å, 1 Li at 2.34 Å
O ×4 at 0.7198 0.8256 0.1597; neighbours 1 Si at 1.62 Å, 2 Li at 1.98–2.11 Å, 1 V at 2.02 Å
O ×4 at 0.7177 0.4369 0.0204; neighbours 1 Si at 1.61 Å, 3 Li at 1.95–2.46 Å, 1 V at 2.12 Å
Volume 234.7 Å³ per formula unit, formation energy -6332 kJ/mol

### LiVSi3O8
Space group P-1 (No. 2), 26 atoms in the conventional cell
Cell: a = 7.002 Å, b = 7.317 Å, c = 7.524 Å, α = 115.98 °, β = 110.81 °, γ = 93.81 °
Li ×2 at 0.1901 0.3220 0.2535; neighbours 4 O at 1.92–2.11 Å
V ×2 at 0.8094 0.1535 0.8549; neighbours 4 O at 1.88–1.91 Å
Si ×2 at 0.7214 0.4234 0.2278; neighbours 4 O at 1.60–1.63 Å
Si ×2 at 0.6191 0.2157 0.4543; neighbours 4 O at 1.60–1.65 Å
Si ×2 at 0.7356 0.8149 0.1819; neighbours 4 O at 1.60–1.62 Å
O ×2 at 0.8941 0.3111 0.1637; neighbours 1 Si at 1.60 Å, 1 V at 1.91 Å, 1 Li at 1.92 Å
O ×2 at 0.7413 0.0403 0.3669; neighbours 2 Si at 1.61 Å
O ×2 at 0.5010 0.2838 0.0136; neighbours 2 Si at 1.61 Å
O ×2 at 0.3659 0.1263 0.3074; neighbours 1 Si at 1.62 Å, 1 V at 1.90 Å, 1 Li at 2.03 Å
O ×2 at 0.9019 0.8348 0.0867; neighbours 1 Si at 1.60 Å, 1 V at 1.90 Å, 1 Li at 2.11 Å
O ×2 at 0.7000 0.4204 0.4355; neighbours 2 Si at 1.63–1.65 Å, 1 Li at 2.07 Å
O ×2 at 0.7771 0.6664 0.2920; neighbours 2 Si at 1.60 Å
O ×2 at 0.6922 0.3015 0.7107; neighbours 1 Si at 1.60 Å, 1 V at 1.88 Å
Volume 156.2 Å³ per formula unit, formation energy -3660 kJ/mol

### LiVSiO4
Space group P2_13 (No. 198), 28 atoms in the conventional cell
Cell: a = 7.168 Å
Li ×4 at 0.2453 0.7547 0.2547; neighbours 3 O at 1.93 Å
V ×4 at 0.1925 0.6925 0.8075; neighbours 4 O at 1.83–1.91 Å
Si ×4 at 0.0317 0.0317 0.0317; neighbours 4 O at 1.59–1.63 Å
O ×12 at 0.9717 0.6150 0.6803; neighbours 1 Si at 1.63 Å, 1 V at 1.91 Å, 1 Li at 1.93 Å
O ×4 at 0.1601 0.1601 0.1601; neighbours 1 Si at 1.59 Å, 1 V at 1.83 Å
Volume 92.1 Å³ per formula unit, formation energy -1812 kJ/mol

### Li3VSi3O9
Space group Pmn2_1 (No. 31), 64 atoms in the conventional cell
Cell: a = 12.505 Å, b = 5.297 Å, c = 11.562 Å
Li ×2 at 0.0000 0.7088 0.9466; neighbours 4 O at 2.03–2.26 Å
Li ×2 at 0.0000 0.1155 0.5912; neighbours 2 O at 2.09 Å
Li ×2 at 0.0000 0.8695 0.1381; neighbours 4 O at 1.92–2.04 Å
Li ×2 at 0.0000 0.3218 0.4008; neighbours 4 O at 1.86–2.20 Å
Li ×4 at 0.7521 0.3075 0.8302; neighbours 3 O at 1.88–1.96 Å
V ×4 at 0.7764 0.8897 0.0425; neighbours 6 O at 1.92–2.17 Å
Si ×4 at 0.8876 0.3685 0.1649; neighbours 4 O at 1.58–1.66 Å
Si ×4 at 0.8814 0.6105 0.5385; neighbours 4 O at 1.59–1.66 Å
Si ×4 at 0.8105 0.8195 0.7632; neighbours 4 O at 1.59–1.66 Å
O ×2 at 0.0000 0.6931 0.4862; neighbours 2 Si at 1.66 Å, 1 Li at 2.20 Å
O ×2 at 0.0000 0.3752 0.2419; neighbours 2 Si at 1.66 Å, 1 Li at 1.86 Å
O ×4 at 0.8888 0.1050 0.0987; neighbours 1 Si at 1.59 Å, 1 V at 1.92 Å, 1 Li at 1.92 Å
O ×4 at 0.8843 0.6192 0.0907; neighbours 1 Si at 1.58 Å, 2 Li at 2.04–2.26 Å, 1 V at 2.05 Å
O ×4 at 0.8921 0.6707 0.6767; neighbours 2 Si at 1.63 Å
O ×4 at 0.8726 0.3094 0.5145; neighbours 1 Si at 1.62 Å, 2 Li at 2.07–2.09 Å, 1 V at 2.17 Å
O ×4 at 0.7947 0.7869 0.4783; neighbours 1 Si at 1.59 Å, 1 Li at 1.88 Å, 1 V at 2.07 Å
O ×4 at 0.7954 0.3688 0.2655; neighbours 2 Si at 1.64–1.66 Å, 1 Li at 1.96 Å
O ×4 at 0.8542 0.8289 0.8924; neighbours 1 Si at 1.59 Å, 1 V at 2.02 Å, 1 Li at 2.03 Å
O ×4 at 0.7837 0.0881 0.7070; neighbours 1 Si at 1.60 Å, 1 Li at 1.88 Å, 1 V at 2.05 Å
Volume 191.5 Å³ per formula unit, formation energy -4314 kJ/mol

### LiVSiO4
Space group P6_422 (No. 181), 21 atoms in the conventional cell
Cell: a = 5.323 Å, c = 12.238 Å
Li ×3 at 0.0000 0.0000 0.0000; neighbours 4 O at 2.03 Å
V ×3 at 0.5000 0.5000 0.1667; neighbours 4 O at 1.87 Å
Si ×3 at 0.0000 0.5000 0.3333; neighbours 4 O at 1.62 Å
O ×12 at 0.1847 0.7900 0.4064; neighbours 1 Si at 1.62 Å, 1 V at 1.87 Å, 1 Li at 2.03 Å
Volume 100.1 Å³ per formula unit, formation energy -1803 kJ/mol

### LiVSiO4
Space group Pca2_1 (No. 29), 56 atoms in the conventional cell
Cell: a = 10.104 Å, b = 5.057 Å, c = 13.357 Å
Li ×4 at 0.0347 0.5698 0.7526; neighbours 4 O at 1.98–2.02 Å
Li ×4 at 0.2071 0.0555 0.0026; neighbours 4 O at 1.97–2.06 Å
V ×4 at 0.0368 0.4160 0.5021; neighbours 4 O at 1.89–1.91 Å
V ×4 at 0.2126 0.0612 0.7501; neighbours 4 O at 1.89–1.91 Å
Si ×4 at 0.0378 0.9255 0.3754; neighbours 4 O at 1.62 Å
Si ×4 at 0.2144 0.5594 0.1279; neighbours 4 O at 1.63 Å
O ×4 at 0.9930 0.3896 0.8827; neighbours 1 Si at 1.63 Å, 1 V at 1.90 Å, 1 Li at 2.01 Å
O ×4 at 0.9778 0.0661 0.4751; neighbours 1 Si at 1.63 Å, 1 V at 1.90 Å, 1 Li at 2.00 Å
O ×4 at 0.0352 0.9562 0.7765; neighbours 1 Si at 1.63 Å, 1 V at 1.90 Å, 1 Li at 1.98 Å
O ×4 at 0.0560 0.5033 0.1232; neighbours 1 Si at 1.63 Å, 1 V at 1.91 Å, 1 Li at 1.99 Å
O ×4 at 0.1951 0.9894 0.3699; neighbours 1 Si at 1.62 Å, 1 V at 1.89 Å, 1 Li at 2.06 Å
O ×4 at 0.2201 0.4190 0.5300; neighbours 1 Si at 1.63 Å, 1 V at 1.89 Å, 1 Li at 2.01 Å
O ×4 at 0.2814 0.4300 0.2272; neighbours 1 Si at 1.63 Å, 1 V at 1.89 Å, 1 Li at 2.02 Å
O ×4 at 0.2457 0.8746 0.1302; neighbours 1 Si at 1.63 Å, 1 V at 1.91 Å, 1 Li at 1.97 Å
Volume 85.3 Å³ per formula unit, formation energy -1824 kJ/mol

## Polymorphs of Mg14VSi (±2 kcal/mol)

a) P-6m2, 337.5 Å³ per formula unit, energy above the lowest 0.6 kcal/mol; a = 6.252 Å, c = 9.969 Å
   Mg: 10 to 12 Mg at 3.02–3.23 Å, 0 to 2 V at 3.06–3.13 Å, 0 to 2 Si at 3.02–3.13 Å
   V: 12 Mg at 3.06–3.13 Å
   Si: 12 Mg at 3.02–3.13 Å

b) Amm2, 338.0 Å³ per formula unit, energy above the lowest 0.0 kcal/mol; a = 10.124 Å, b = 6.161 Å, c = 10.837 Å
   Mg: 8 to 12 Mg at 3.03–3.23 Å, 0 to 1 Si at 2.99–3.04 Å, 0 to 2 V at 2.98–3.17 Å
   V: 10 Mg at 2.98–3.17 Å, 2 Si at 3.08 Å
   Si: 8 Mg at 2.99–3.04 Å, 2 V at 3.08 Å